## Crystal structures (calculated, machine-learned potential, ±0.05 eV/atom)

KNaTiH2O3F4
Space group P2_1/c (No. 14), 48 atoms in the conventional cell
Cell: a = 11.088 Å, b = 5.600 Å, c = 10.730 Å, β = 113.02 °
K ×4 at 0.1677 0.0698 0.0975
Na ×4 at 0.4180 0.5098 0.2939
Ti ×4 at 0.3406 0.0392 0.4628
H ×4 at 0.0291 0.9444 0.2683
H ×4 at 0.8838 0.9523 0.1786
O ×4 at 0.1719 0.0190 0.4607
O ×4 at 0.9684 0.0052 0.1820
O ×4 at 0.7381 0.1542 0.4498
F ×4 at 0.2637 0.3031 0.3379
F ×4 at 0.4011 0.2438 0.1144
F ×4 at 0.3157 0.8431 0.3147
F ×4 at 0.4967 0.6691 0.0702
Volume 153.3 Å³ per formula unit, formation energy -2.413 eV/atom

KNaTiH2O3F4
Space group P2_1/c (No. 14), 48 atoms in the conventional cell
Cell: a = 10.557 Å, b = 6.200 Å, c = 10.366 Å, β = 98.78 °
K ×4 at 0.6485 0.3105 0.1620
Na ×4 at 0.9487 0.5612 0.7790
Ti ×4 at 0.8460 0.0690 0.9576
H ×4 at 0.6235 0.6643 0.5354
H ×4 at 0.9715 0.5307 0.0059
O ×4 at 0.5680 0.7618 0.5875
O ×4 at 0.6982 0.9874 0.9769
O ×4 at 0.5500 0.6381 0.6875
F ×4 at 0.9519 0.8527 0.0620
F ×4 at 0.8058 0.3256 0.8626
F ×4 at 0.8630 0.9128 0.8019
F ×4 at 0.8810 0.2296 0.1169
Volume 167.6 Å³ per formula unit, formation energy -2.204 eV/atom

## K3Ti8O17 polymorphs (±4 kcal/mol)

1) P1, 354.5 Å³ per formula unit, relative energy 0.0 kcal/mol
   K: 10 to 11 O at 2.65–3.50 Å
   Ti: 6 O at 1.72–2.27 Å
   O: 2 to 4 Ti at 1.72–2.27 Å, 0 to 4 K at 2.65–3.50 Å

2) Cm, 355.2 Å³ per formula unit, relative energy 0.8 kcal/mol
   K: 7 to 11 O at 2.63–3.41 Å
   Ti: 6 O at 1.72–2.27 Å
   O: 2 to 4 Ti at 1.72–2.27 Å, 0 to 4 K at 2.63–3.41 Å

## K3FeTiH4S4O19 polymorphs (±7 meV/atom)

a) Cc, 404.3 Å³ per formula unit, relative energy 287 meV/atom; a = 7.535 Å, b = 17.143 Å, c = 12.558 Å, β = 94.6 °
   K: 8 to 10 O at 2.61–3.41 Å
   Ti: 6 O at 1.71–2.06 Å
   Fe: 6 O at 1.89–2.11 Å
   H: 1 O at 0.96–1.10 Å
   S: 3 to 4 O at 1.45–1.63 Å
   O: 0 to 1 O at 1.44 Å, 0 to 1 S at 1.45–1.63 Å, 0 to 3 K at 2.61–3.41 Å, 0 to 1 Fe at 1.89–2.11 Å, 0 to 1 Ti at 1.71–2.06 Å, 0 to 1 H at 0.96–1.10 Å

b) Cc, 376.3 Å³ per formula unit, relative energy 0 meV/atom; a = 7.519 Å, b = 16.581 Å, c = 12.106 Å, β = 94.2 °
   K: 10 to 11 O at 2.70–3.41 Å
   Ti: 6 O at 1.70–2.16 Å
   Fe: 6 O at 1.92–2.05 Å
   H: 1 O at 0.97 Å
   S: 4 O at 1.44–1.52 Å
   O: 0 to 1 S at 1.44–1.52 Å, 0 to 3 K at 2.70–3.41 Å, 0 to 1 Fe at 1.92–2.05 Å, 0 to 1 Ti at 1.70–2.16 Å, 0 to 2 H at 0.97 Å

## Crystal structure (±0.7 kcal/mol per atom)

### K4BaTi6S20O
Space group Fdd2 (No. 43), 256 atoms in the conventional cell
Cell: a = 11.065 Å, b = 15.265 Å, c = 32.072 Å
K ×8 at 0.5000 0.0000 0.7934; neighbours 12 S at 3.21–3.62 Å
K ×8 at 0.0000 0.0000 0.9560; neighbours 12 S at 3.18–3.63 Å
K ×8 at 0.5000 0.0000 0.6257; neighbours 12 S at 3.21–3.64 Å
K ×8 at 0.5000 0.0000 0.9571; neighbours 12 S at 3.24–3.45 Å
Ba ×8 at 0.0000 0.0000 0.7924; neighbours 12 S at 3.26–3.44 Å
Ti ×16 at 0.0015 0.1504 0.6251; neighbours 1 O at 2.30 Å, 6 S at 2.35–2.52 Å
Ti ×16 at 0.1453 0.9988 0.6750; neighbours 1 O at 2.27 Å, 6 S at 2.36–2.55 Å
Ti ×16 at 0.1450 0.0011 0.5747; neighbours 1 O at 2.28 Å, 6 S at 2.35–2.57 Å
S ×16 at 0.2127 0.8841 0.6275; neighbours 3 Ti at 2.43–2.57 Å, 2 K at 3.27–3.64 Å, 1 Ba at 3.44 Å
S ×16 at 0.2136 0.1137 0.6221; neighbours 3 Ti at 2.41–2.55 Å, 3 K at 3.30–3.62 Å
S ×16 at 0.7398 0.4477 0.7371; neighbours 1 S at 2.06 Å, 1 Ti at 2.38 Å, 2 K at 3.18–3.49 Å, 1 Ba at 3.29 Å
S ×16 at 0.2376 0.0498 0.5128; neighbours 1 S at 2.06 Å, 1 Ti at 2.35 Å, 3 K at 3.21–3.51 Å
S ×16 at 0.0017 0.2890 0.6572; neighbours 1 S at 2.06 Å, 1 Ti at 2.35 Å, 3 K at 3.24–3.38 Å
S ×16 at 0.0002 0.7095 0.5930; neighbours 1 S at 2.06 Å, 1 Ti at 2.37 Å, 2 K at 3.25–3.37 Å, 1 Ba at 3.26 Å
S ×16 at 0.9875 0.8925 0.7010; neighbours 3 Ti at 2.37–2.53 Å, 1 Ba at 3.36 Å, 2 K at 3.42–3.63 Å
S ×16 at 0.9874 0.1090 0.5494; neighbours 3 Ti at 2.37–2.53 Å, 2 K at 3.40–3.62 Å, 1 Ba at 3.40 Å
S ×16 at 0.8310 0.5430 0.7044; neighbours 1 S at 2.06 Å, 1 Ti at 2.36 Å, 3 K at 3.21–3.48 Å
S ×16 at 0.3341 0.9579 0.5459; neighbours 1 S at 2.06 Å, 1 Ti at 2.38 Å, 2 K at 3.22–3.48 Å, 1 Ba at 3.31 Å
O ×8 at 0.0000 0.0000 0.6250; neighbours 6 Ti at 2.27–2.30 Å
Volume 677.1 Å³ per formula unit, formation energy -1038 kcal/mol